Relaxed crystal structures (computed, machine-learned potential, ±6 kJ/mol per atom)

NpAl2
Space group Fd-3m (No. 227), 24 atoms in the conventional cell, origin choice 2
Cell: a = 7.758 Å
Np ×8 at 0.1250 0.6250 0.6250
Al ×16 at 0.2500 0.5000 0.2500
Volume 58.4 Å³ per formula unit, formation energy -106 kJ/mol
Same arrangement of atoms: HoAl2, NdIr2, CaIr2, ZrCr2

NpAl3
Space group Pm-3m (No. 221), 4 atoms in the conventional cell
Cell: a = 4.236 Å
Np ×1 at 0.5000 0.5000 0.5000
Al ×3 at 0.5000 0.0000 0.0000
Volume 76.0 Å³ per formula unit, formation energy -128 kJ/mol
Same arrangement of atoms: NaCu3, NpMn3, SmPd3, NaNi3

NpPd5Al2
Space group I4/mmm (No. 139), 16 atoms in the conventional cell
Cell: a = 4.148 Å, c = 14.618 Å
Np ×2 at 0.5000 0.5000 0.5000
Al ×4 at 0.5000 0.5000 0.2462
Pd ×8 at 0.5000 0.0000 0.3546
Pd ×2 at 0.0000 0.0000 0.5000
Volume 125.8 Å³ per formula unit, formation energy -647 kJ/mol
Same arrangement of atoms: YPd5Al2, PuPd5Al2, LuPd5Al2, UPd5Al2

Al2O3
Space group P1 (No. 1), 100 atoms in the conventional cell
Cell: a = 9.842 Å, b = 10.400 Å, c = 10.506 Å, α = 89.96 °, β = 82.71 °, γ = 89.97 °
Al: neighbours 4 to 6 O at 1.69–2.16 Å
O: neighbours 3 to 4 Al at 1.69–2.16 Å
Volume 53.3 Å³ per formula unit, formation energy -1558 kJ/mol

* * *

Relaxed crystal structures (±0.7 kcal/mol per atom)

Al2O3
Space group P1 (No. 1), 100 atoms in the conventional cell
Cell: a = 9.777 Å, b = 10.308 Å, c = 10.433 Å, α = 95.50 °, β = 91.33 °, γ = 93.69 °
Al: neighbours 4 to 6 O at 1.69–2.12 Å
O: neighbours 3 to 4 Al at 1.69–2.12 Å
Volume 52.2 Å³ per formula unit, formation energy −375 kcal/mol

Al2O3
Space group Cm (No. 8), 160 atoms in the conventional cell
Cell: a = 9.615 Å, b = 5.599 Å, c = 27.155 Å, β = 90.59 °
Al: neighbours 4 to 6 O at 1.72–2.04 Å
O: neighbours 3 to 4 Al at 1.72–2.04 Å
Volume 45.7 Å³ per formula unit, formation energy −394 kcal/mol

Al2O3
Space group P1 (No. 1), 100 atoms in the conventional cell
Cell: a = 10.191 Å, b = 10.203 Å, c = 10.423 Å, α = 95.69 °, β = 90.81 °, γ = 91.70 °
Al: neighbours 4 to 6 O at 1.65–2.19 Å
O: neighbours 2 to 4 Al at 1.65–2.19 Å
Volume 53.9 Å³ per formula unit, formation energy −376 kcal/mol

Al2O3
Space group P1 (No. 1), 100 atoms in the conventional cell
Cell: a = 9.691 Å, b = 10.032 Å, c = 11.094 Å, α = 91.17 °, β = 93.29 °, γ = 92.88 °
Al: neighbours 4 to 5 O at 1.66–2.27 Å
O: neighbours 2 to 4 Al at 1.66–2.27 Å
Volume 53.8 Å³ per formula unit, formation energy −369 kcal/mol